# Relaxed crystal structures (calculated, ±0.05 eV/atom)

### HfMoC2
Space group P4/mmm (No. 123), 4 atoms in the conventional cell
Cell: a = 3.172 Å, c = 4.464 Å
Hf ×1; neighbours 6 C at 2.23 Å, 8 Mo at 3.16 Å, 4 Hf at 3.17 Å
Mo ×1; neighbours 6 C at 2.23 Å, 8 Hf at 3.16 Å, 4 Mo at 3.17 Å
C ×1; neighbours 2 Hf at 2.23 Å, 4 Mo at 2.24 Å
C ×1; neighbours 2 Mo at 2.23 Å, 4 Hf at 2.24 Å
Volume 44.9 Å³ per formula unit, formation energy -0.460 eV/atom

### Hf2CN
Space group R-3m (No. 166), 12 atoms in the conventional cell
Cell: a = 3.237 Å, c = 15.863 Å
Hf ×6; neighbours 3 C at 2.28 Å, 3 N at 2.30 Å
C ×3; neighbours 6 Hf at 2.28 Å
N ×3; neighbours 6 Hf at 2.30 Å
Volume 48.0 Å³ per formula unit, formation energy -1.555 eV/atom